Crystal structure (computed, ±0.7 kcal/mol per atom)

SrPbF6
Space group P4_2/mmc (No. 131), 16 atoms in the conventional cell
Cell: a = 5.309 Å, c = 8.369 Å
Sr ×2; neighbours 10 F at 2.65–2.73 Å
Pb ×2; neighbours 6 F at 2.01–2.09 Å
F ×8; neighbours 1 Pb at 2.01 Å, 2 Sr at 2.73 Å
F ×2; neighbours 2 Sr at 2.65 Å
F ×2; neighbours 2 Pb at 2.09 Å
Volume 117.9 Å³ per formula unit, formation energy -480 kcal/mol

* * *

Polymorphs of Sr2CuPb2FeO6 (±8 kJ/mol)

A) Pmc2_1, 183.4 Å³ per formula unit, energy above the lowest 7.5 kJ/mol; a = 12.290 Å, b = 5.499 Å, c = 5.427 Å
   Sr (0.642, 0.751, 0.744): 9 O at 2.60–2.81 Å
   Fe (0.500, 0.251, 0.745): 6 O at 1.93–2.17 Å
   Cu (0.000, 0.802, 0.713): 2 O at 1.86 Å
   Pb (0.850, 0.243, 0.757): 4 O at 2.14–3.09 Å
   O (0.850, 0.828, 0.693): 1 Cu at 1.86 Å, 3 Pb at 2.31–3.09 Å, 1 Sr at 2.60 Å
   O (0.676, 0.256, 0.745): 1 Pb at 2.14 Å, 1 Fe at 2.17 Å, 4 Sr at 2.74–2.81 Å
   O (0.500, 0.000, 0.495): 2 Fe at 1.94 Å, 4 Sr at 2.60 Å
   O (0.500, 0.500, 0.996): 2 Fe at 1.93 Å, 4 Sr at 2.60 Å
B) Pmna, 181.5 Å³ per formula unit, energy above the lowest 3.7 kJ/mol; a = 5.393 Å, b = 12.180 Å, c = 5.527 Å
   Sr (0.500, 0.857, 0.001): 9 O at 2.58–2.85 Å
   Fe (0.000, 0.000, 0.000): 6 O at 1.93–2.17 Å
   Cu (0.500, 0.500, 0.000): 2 O at 1.85 Å
   Pb (0.500, 0.646, 0.514): 4 O at 2.14–2.72 Å
   O (0.750, 0.002, 0.250): 2 Fe at 1.93 Å, 4 Sr at 2.59–2.61 Å
   O (0.500, 0.822, 0.491): 1 Pb at 2.14 Å, 1 Fe at 2.17 Å, 4 Sr at 2.73–2.85 Å
   O (0.500, 0.648, 0.921): 1 Cu at 1.85 Å, 3 Pb at 2.25–2.72 Å, 1 Sr at 2.58 Å
C) Pnc2, 182.5 Å³ per formula unit, energy above the lowest 0.0 kJ/mol; a = 12.181 Å, b = 5.517 Å, c = 5.431 Å
   Sr (0.357, 1.000, 0.510): 9 O at 2.58–2.84 Å
   Fe (0.500, 0.000, 0.009): 6 O at 1.94–2.17 Å
   Cu (0.000, 0.000, 0.537): 2 O at 1.86 Å
   Pb (0.147, 0.489, 0.497): 4 O at 2.14–3.08 Å
   O (0.148, 0.082, 0.560): 1 Cu at 1.86 Å, 3 Pb at 2.27–3.08 Å, 1 Sr at 2.61 Å
   O (0.322, 0.509, 0.509): 1 Pb at 2.14 Å, 1 Fe at 2.17 Å, 4 Sr at 2.74–2.84 Å
   O (0.502, 0.750, 0.759): 2 Fe at 1.94 Å, 4 Sr at 2.58–2.62 Å

* * *

Polymorphs of Pb2Ta2O7 (±7 kJ/mol)

A) Cmc2_1, 152.7 Å³ per formula unit, relative energy 0.0 kJ/mol
   Ta: 6 O at 1.84–2.27 Å
   Pb: 6 to 11 O at 2.40–3.01 Å
   O: 1 to 2 Ta at 1.84–2.27 Å, 1 to 4 Pb at 2.40–3.01 Å

B) Fd-3m, 151.8 Å³ per formula unit, relative energy 32.9 kJ/mol
   Ta: 6 O at 1.99 Å
   Pb: 8 O at 2.31–2.76 Å
   O: 2 to 4 Pb at 2.31–2.76 Å, 0 to 2 Ta at 1.99 Å

* * *

Polymorphs of Pb4Ta6O19 (±19 kJ/mol)

a) P1, 437.8 Å³ per formula unit, relative energy 57.8 kJ/mol
   Ta: 6 O at 1.87–2.12 Å
   Pb: 4 to 8 O at 2.10–3.06 Å
   O: 0 to 2 Ta at 1.87–2.12 Å, 0 to 4 Pb at 2.10–3.06 Å

b) Imma, 433.1 Å³ per formula unit, relative energy 0.0 kJ/mol
   Ta: 6 O at 1.90–2.03 Å
   Pb: 6 to 8 O at 2.18–2.86 Å
   O: 0 to 2 Ta at 1.90–2.03 Å, 0 to 4 Pb at 2.18–2.86 Å

* * *

Crystal structures (±5 kJ/mol per atom)

### Pb12Ta9O20F29
Space group P-1 (No. 2), 70 atoms in the conventional cell
Cell: a = 3.895 Å, b = 16.162 Å, c = 16.162 Å, α = 89.17 °, β = 83.10 °, γ = 83.11 °
Ta ×2 at 0.1612 0.9703 0.7667
Ta ×2 at 0.1313 0.7667 0.0297
Ta ×2 at 0.9745 0.7927 0.2613
Ta ×2 at 0.2266 0.7387 0.7927
Ta ×1 at 0.0000 0.0000 0.0000
Pb ×2 at 0.3955 0.3904 0.8112
Pb ×2 at 0.7494 0.5802 0.9254
Pb ×2 at 0.7900 0.8112 0.6096
Pb ×2 at 0.5444 0.3531 0.5572
Pb ×2 at 0.1022 0.4428 0.3531
Pb ×2 at 0.3236 0.9254 0.4198
O ×2 at 0.1958 0.8487 0.7507
O ×2 at 0.5289 0.2177 0.7247
O ×2 at 0.9226 0.0316 0.1155
O ×2 at 0.3874 0.2458 0.9709
O ×2 at 0.9544 0.1155 0.9684
O ×2 at 0.9538 0.2493 0.8487
O ×2 at 0.0726 0.0929 0.7568
O ×2 at 0.2582 0.2753 0.2177
O ×2 at 0.8367 0.2432 0.0929
O ×2 at 0.6419 0.9709 0.7542
F ×2 at 0.8070 0.0253 0.3617
F ×2 at 0.8857 0.6908 0.5361
F ×2 at 0.0166 0.6691 0.2958
F ×2 at 0.7166 0.3871 0.1865
F ×2 at 0.1476 0.5248 0.1820
F ×2 at 0.6726 0.1820 0.4753
F ×2 at 0.2853 0.4888 0.9388
F ×2 at 0.4355 0.5686 0.5597
F ×2 at 0.2250 0.0612 0.4888
F ×2 at 0.4219 0.4639 0.6908
F ×2 at 0.1008 0.1865 0.6129
F ×2 at 0.9955 0.4404 0.5686
F ×1 at 0.5000 0.0000 0.0000
F ×2 at 0.8329 0.3617 0.9747
F ×2 at 0.6907 0.2958 0.3309
Volume 1002.8 Å³ per formula unit, formation energy -18501 kJ/mol

### Li2Mn5F17
Space group P1 (No. 1), 96 atoms in the conventional cell
Cell: a = 7.430 Å, b = 12.541 Å, c = 14.880 Å, α = 89.40 °, β = 89.56 °, γ = 72.77 °
Li: neighbours 3 to 4 F at 1.84–2.10 Å
Mn: neighbours 6 F at 1.76–2.29 Å
F: neighbours 1 to 2 Mn at 1.76–2.29 Å, 0 to 2 Li at 1.84–2.10 Å
Volume 331.1 Å³ per formula unit, formation energy -6353 kJ/mol

### CaV2O4
Space group Fd-3m (No. 227), 56 atoms in the conventional cell, origin choice 2
Cell: a = 8.745 Å
Ca ×8 at 0.8750 0.8750 0.8750
V ×16 at 0.0000 0.0000 0.5000
O ×32 at 0.2682 0.9818 0.9818
Volume 83.6 Å³ per formula unit, formation energy -1859 kJ/mol

### AgI2
Space group Pmm2 (No. 25), 3 atoms in the conventional cell
Cell: a = 3.260 Å, b = 4.391 Å, c = 7.157 Å
Ag ×1 at 0.5000 0.5000 0.4718
I ×1 at 0.0000 0.5000 0.7967
I ×1 at 0.5000 0.0000 0.2315
Volume 102.4 Å³ per formula unit, formation energy -33 kJ/mol

### KVCl3
Space group P6_3/mmc (No. 194), 10 atoms in the conventional cell
Cell: a = 6.865 Å, c = 5.941 Å
K ×2 at 0.6667 0.3333 0.2500
V ×2 at 0.0000 0.0000 0.5000
Cl ×6 at 0.3304 0.1652 0.7500
Volume 121.2 Å³ per formula unit, formation energy -910 kJ/mol

### Mg2Au
Space group Pnma (No. 62), 12 atoms in the conventional cell
Cell: a = 6.065 Å, b = 4.408 Å, c = 8.426 Å
Mg ×4 at 0.4577 0.7500 0.6956
Mg ×4 at 0.6696 0.2500 0.9413
Au ×4 at 0.2710 0.7500 0.3781
Volume 56.3 Å³ per formula unit, formation energy -130 kJ/mol

### AlN
Space group Fm-3m (No. 225), 8 atoms in the conventional cell
Cell: a = 4.027 Å
Al ×4 at 0.5000 0.0000 0.0000
N ×4 at 0.0000 0.0000 0.0000
Volume 16.3 Å³ per formula unit, formation energy -286 kJ/mol

### MgCo2O4
Space group Imma (No. 74), 28 atoms in the conventional cell
Cell: a = 5.754 Å, b = 5.775 Å, c = 8.112 Å
Mg ×4 at 0.5000 0.5000 0.5000
Co ×4 at 0.0000 0.7500 0.3843
Co ×4 at 0.2500 0.2500 0.2500
O ×8 at 0.2590 0.2500 0.4843
O ×8 at 0.5000 0.4747 0.2493
Volume 67.4 Å³ per formula unit, formation energy -1178 kJ/mol

* * *

Polymorphs of PbBi2Te4 (±7 meV/atom)

a) R-3m, 233.5 Å³ per formula unit, relative energy 0 meV/atom
   Bi: 6 Te at 3.06–3.25 Å
   Te: 3 Bi at 3.06 Å
   Te: 3 Pb at 3.19 Å, 3 Bi at 3.25 Å
   Pb: 6 Te at 3.19 Å
b) R3m, 235.0 Å³ per formula unit, relative energy 16 meV/atom
   Bi: 6 Te at 3.06–3.30 Å
   Bi: 6 Te at 3.09–3.19 Å
   Te: 3 Pb at 3.02 Å
   Te: 3 Bi at 3.06 Å
   Te: 6 Bi at 3.19–3.30 Å
   Te: 3 Bi at 3.09 Å, 3 Pb at 3.47 Å
   Pb: 6 Te at 3.02–3.47 Å